# Relaxed crystal structure (calculated, from a machine-learned potential, ±3 kJ/mol per atom)

### CeSe2
Space group P1 (No. 1), 36 atoms in the conventional cell
Cell: a = 8.984 Å, b = 11.135 Å, c = 11.943 Å, α = 92.99 °, β = 97.15 °, γ = 113.39 °
Ce ×1 at 0.3258 0.5962 0.4423; neighbours 8 Se at 2.91–3.26 Å
Ce ×1 at 0.5096 0.0922 0.3335; neighbours 8 Se at 2.87–3.59 Å
Ce ×1 at 0.4519 0.2176 0.6833; neighbours 8 Se at 2.92–3.27 Å
Ce ×1 at 0.7340 0.4915 0.4233; neighbours 8 Se at 2.96–3.34 Å
Ce ×1 at 0.4872 0.8815 0.8662; neighbours 7 Se at 2.87–3.27 Å
Ce ×1 at 0.4759 0.4196 0.0085; neighbours 9 Se at 2.87–3.36 Å
Ce ×1 at 0.9811 0.4386 0.7937; neighbours 8 Se at 2.89–3.47 Å
Ce ×1 at 0.8369 0.2393 0.0958; neighbours 8 Se at 2.93–3.48 Å
Ce ×1 at 0.2360 0.6513 0.1031; neighbours 8 Se at 2.98–3.26 Å
Ce ×1 at 0.0426 0.2523 0.5169; neighbours 6 Se at 2.86–3.35 Å
Ce ×1 at 0.0504 0.8210 0.6633; neighbours 6 Se at 2.80–3.12 Å
Ce ×1 at 0.7119 0.8246 0.2203; neighbours 6 Se at 2.90–3.00 Å
Se ×1 at 0.4485 0.6302 0.6929; neighbours 2 Se at 2.41–2.57 Å, 2 Ce at 3.01–3.27 Å
Se ×1 at 0.2610 0.8118 0.3344; neighbours 1 Se at 2.40 Å, 3 Ce at 3.00–3.14 Å
Se ×1 at 0.7038 0.4989 0.8248; neighbours 1 Se at 2.43 Å, 3 Ce at 2.89–3.27 Å
Se ×1 at 0.6102 0.3171 0.2066; neighbours 1 Se at 2.37 Å, 4 Ce at 2.89–3.00 Å
Se ×1 at 0.4717 0.5607 0.2432; neighbours 5 Ce at 2.93–3.34 Å
Se ×1 at 0.7343 0.1597 0.8421; neighbours 1 Se at 2.43 Å, 4 Ce at 3.03–3.27 Å
Se ×1 at 0.5042 0.1600 0.9287; neighbours 1 Se at 2.43 Å, 4 Ce at 3.05–3.15 Å
Se ×1 at 0.3756 0.3227 0.4613; neighbours 5 Ce at 2.95–3.59 Å
Se ×1 at 0.6815 0.6873 0.5736; neighbours 2 Se at 2.57–2.73 Å, 3 Ce at 2.97–3.12 Å
Se ×1 at 0.5062 0.9465 0.1156; neighbours 5 Ce at 2.90–3.48 Å
Se ×1 at 0.0493 0.5519 0.5746; neighbours 5 Ce at 2.97–3.35 Å
Se ×1 at 0.9944 0.4794 0.2642; neighbours 4 Ce at 2.99–3.23 Å
Se ×1 at 0.3827 0.9384 0.6399; neighbours 3 Ce at 2.80–2.93 Å
Se ×1 at 0.5423 0.8632 0.4110; neighbours 1 Se at 2.40 Å, 3 Ce at 2.87–3.00 Å
Se ×1 at 0.7236 0.2533 0.5495; neighbours 5 Ce at 2.94–3.47 Å
Se ×1 at 0.3255 0.1871 0.1489; neighbours 1 Se at 2.37 Å, 2 Ce at 3.07–3.10 Å
Se ×1 at 0.5638 0.6948 0.9911; neighbours 4 Ce at 2.87–3.26 Å
Se ×1 at 0.2968 0.4121 0.7420; neighbours 1 Se at 2.41 Å, 4 Ce at 3.10–3.36 Å
Se ×1 at 0.1457 0.7290 0.8770; neighbours 4 Ce at 2.88–3.02 Å
Se ×1 at 0.8421 0.5038 0.0140; neighbours 1 Se at 2.43 Å, 4 Ce at 3.03–3.26 Å
Se ×1 at 0.1372 0.3768 0.9975; neighbours 4 Ce at 2.87–2.98 Å
Se ×1 at 0.8756 0.1107 0.2990; neighbours 4 Ce at 2.87–3.29 Å
Se ×1 at 0.0821 0.0972 0.6919; neighbours 3 Ce at 2.86–3.07 Å
Se ×1 at 0.8986 0.7820 0.4260; neighbours 1 Se at 2.73 Å, 3 Ce at 2.92–2.97 Å
Volume 90.1 Å³ per formula unit, formation energy −493 kJ/mol